Crystal structures (calculated, machine-learned potential, ±0.05 eV per atom)

RbGaH4
Space group Pnma (No. 62), 24 atoms in the conventional cell
Cell: a = 9.253 Å, b = 5.625 Å, c = 7.420 Å
Rb ×4 at 0.1821 0.7500 0.8388; neighbours 12 H at 2.84–3.38 Å
Ga ×4 at 0.5616 0.7500 0.1926; neighbours 4 H at 1.59 Å
H ×4 at 0.4033 0.7500 0.1104; neighbours 1 Ga at 1.59 Å, 3 Rb at 2.87–3.38 Å
H ×4 at 0.6854 0.7500 0.0442; neighbours 1 Ga at 1.59 Å, 3 Rb at 2.84–3.19 Å
H ×8 at 0.4179 0.4788 0.6821; neighbours 1 Ga at 1.60 Å, 3 Rb at 2.89–3.00 Å
Volume 96.6 Å³ per formula unit, formation energy -1.39 eV per formula unit

RbGaH2
Space group Pnma (No. 62), 16 atoms in the conventional cell
Cell: a = 7.355 Å, b = 4.463 Å, c = 9.383 Å
Rb ×4 at 0.8812 0.7500 0.1737; neighbours 8 H at 2.88–3.13 Å
Ga ×4 at 0.5649 0.2500 0.0350; neighbours 2 H at 1.65–1.67 Å
H ×4 at 0.2187 0.7500 0.0183; neighbours 1 Ga at 1.67 Å, 4 Rb at 2.88–3.13 Å
H ×4 at 0.6042 0.2500 0.2084; neighbours 1 Ga at 1.65 Å, 4 Rb at 2.98–3.04 Å
Volume 77.0 Å³ per formula unit, formation energy -1.06 eV per formula unit

SrGaSnH
Space group P3m1 (No. 156), 4 atoms in the conventional cell
Cell: a = 4.418 Å, c = 5.076 Å
Sr ×1 at 0.0000 0.0000 0.0034; neighbours 3 H at 2.57 Å, 3 Ga at 3.28 Å, 6 Sn at 3.42–3.78 Å
Ga ×1 at 0.6667 0.3333 0.5970; neighbours 1 H at 1.72 Å, 3 Sn at 2.65 Å, 3 Sr at 3.28 Å
Sn ×1 at 0.3333 0.6667 0.4529; neighbours 3 Ga at 2.65 Å, 6 Sr at 3.42–3.78 Å
H ×1 at 0.6667 0.3333 0.9360; neighbours 1 Ga at 1.72 Å, 3 Sr at 2.57 Å
Volume 85.8 Å³ per formula unit, formation energy -2.15 eV per formula unit

Hf5Ga3
Space group P6_3/mcm (No. 193), 16 atoms in the conventional cell
Cell: a = 7.960 Å, c = 5.680 Å
Hf ×4 at 0.3333 0.6667 0.0000; neighbours 6 Ga at 2.83 Å, 8 Hf at 2.84–3.40 Å
Hf ×6 at 0.2404 0.0000 0.2500; neighbours 5 Ga at 2.74–3.09 Å, 10 Hf at 3.31–3.42 Å
Ga ×6 at 0.6057 0.0000 0.2500; neighbours 9 Hf at 2.74–3.09 Å
Volume 155.8 Å³ per formula unit, formation energy -4.22 eV per formula unit
Same arrangement of atoms: Zr5Si3, Nd5Sb3, Y5Pt3, Pr5Sn3

HfGa3
Space group I4/mmm (No. 139), 8 atoms in the conventional cell
Cell: a = 3.860 Å, c = 8.991 Å
Hf ×2 at 0.0000 0.0000 0.0000; neighbours 12 Ga at 2.73–2.96 Å, 4 Hf at 3.86 Å
Ga ×2 at 0.0000 0.0000 0.5000; neighbours 4 Hf at 2.73 Å, 8 Ga at 2.96 Å
Ga ×4 at 0.5000 0.0000 0.7500; neighbours 8 Ga at 2.73–2.96 Å, 4 Hf at 2.96 Å
Volume 67.0 Å³ per formula unit, formation energy -1.91 eV per formula unit
Same arrangement of atoms: TaAl3, NbGa3

Hf11Ga10
Space group I4/mmm (No. 139), 84 atoms in the conventional cell
Cell: a = 10.282 Å, c = 14.687 Å
Hf ×4 at 0.5000 0.5000 0.8234; neighbours 9 Ga at 3.01–3.18 Å, 8 Hf at 3.26–3.58 Å
Hf ×8 at 0.6777 0.6777 0.5000; neighbours 7 Ga at 2.61–3.06 Å, 10 Hf at 3.39–3.65 Å
Hf ×16 at 0.5000 0.7506 0.6873; neighbours 7 Ga at 2.72–3.05 Å, 10 Hf at 3.18–4.07 Å
Hf ×16 at 0.5000 0.8317 0.8966; neighbours 7 Ga at 2.69–2.91 Å, 8 Hf at 3.04–3.65 Å
Ga ×4 at 0.5000 0.0000 0.7500; neighbours 8 Hf at 2.72–2.76 Å
Ga ×4 at 0.5000 0.5000 0.6067; neighbours 9 Hf at 2.84–3.18 Å
Ga ×8 at 0.8738 0.8738 0.5000; neighbours 4 Ga at 2.60–2.81 Å, 7 Hf at 2.85–3.18 Å
Ga ×8 at 0.8583 0.5000 0.5000; neighbours 8 Hf at 2.61–2.97 Å, 1 Ga at 2.91 Å
Ga ×16 at 0.7068 0.7068 0.8259; neighbours 2 Ga at 2.56–2.81 Å, 8 Hf at 2.69–3.06 Å
Volume 388.1 Å³ per formula unit, formation energy -12.13 eV per formula unit
Same arrangement of atoms: Tb11Sn10, Ho11Sn10, Tm11Sn10, Sm11Sn10

Mg6HfGa
Space group Amm2 (No. 38), 16 atoms in the conventional cell
Cell: a = 4.986 Å, b = 5.989 Å, c = 11.187 Å
Hf ×2 at 0.5000 0.5000 0.1765; neighbours 2 Ga at 3.00 Å, 10 Mg at 3.03–3.20 Å
Mg ×4 at 0.5000 0.2495 0.4237; neighbours 8 Mg at 2.99–3.13 Å, 2 Ga at 3.12–3.23 Å, 2 Hf at 3.15–3.20 Å
Mg ×4 at 0.0000 0.7442 0.0791; neighbours 8 Mg at 2.92–3.24 Å, 2 Hf at 3.09 Å, 2 Ga at 3.09 Å
Mg ×2 at 0.0000 0.0000 0.3203; neighbours 10 Mg at 3.00–3.24 Å, 2 Ga at 3.02 Å
Mg ×2 at 0.0000 0.5000 0.3310; neighbours 10 Mg at 3.00–3.17 Å, 2 Hf at 3.03 Å
Ga ×2 at 0.5000 0.0000 0.1679; neighbours 2 Hf at 3.00 Å, 10 Mg at 3.02–3.23 Å
Volume 167.0 Å³ per formula unit, formation energy 0.13 eV per formula unit

Mg14HfGa
Space group Amm2 (No. 38), 32 atoms in the conventional cell
Cell: a = 10.190 Å, b = 6.166 Å, c = 11.068 Å
Hf ×2 at 0.5000 0.0000 0.6730; neighbours 10 Mg at 3.08–3.19 Å, 2 Ga at 3.08 Å
Mg ×2 at 0.0000 0.5000 0.6679; neighbours 12 Mg at 3.08–3.17 Å
Mg ×2 at 0.0000 0.0000 0.6674; neighbours 12 Mg at 3.08–3.18 Å
Mg ×4 at 0.5000 0.7467 0.4216; neighbours 8 Mg at 3.04–3.13 Å, 2 Ga at 3.10–3.23 Å, 2 Hf at 3.14–3.19 Å
Mg ×4 at 0.0000 0.7519 0.4179; neighbours 12 Mg at 3.06–3.21 Å
Mg ×8 at 0.2548 0.7527 0.5827; neighbours 10 Mg at 3.05–3.21 Å, 1 Ga at 3.09 Å, 1 Hf at 3.09 Å
Mg ×4 at 0.2585 0.0000 0.3277; neighbours 1 Ga at 3.04 Å, 11 Mg at 3.08–3.21 Å
Mg ×4 at 0.2503 0.5000 0.3299; neighbours 1 Hf at 3.08 Å, 11 Mg at 3.08–3.20 Å
Ga ×2 at 0.5000 0.5000 0.6660; neighbours 10 Mg at 3.04–3.23 Å, 2 Hf at 3.08 Å
Volume 347.7 Å³ per formula unit, formation energy 0.12 eV per formula unit